Crystal structures (calculated, machine-learned potential, ±0.05 eV per atom)

K2NiC4N4
Space group P2_1/c (No. 14), 22 atoms in the conventional cell
Cell: a = 4.238 Å, b = 7.655 Å, c = 12.891 Å, β = 93.63 °
K ×4 at 0.7807 0.0462 0.6559; neighbours 6 N at 2.78–3.10 Å
Ni ×2 at 0.5000 0.0000 0.0000; neighbours 4 C at 1.85 Å
C ×4 at 0.6534 0.8807 0.8885; neighbours 1 N at 1.17 Å, 1 Ni at 1.85 Å
C ×4 at 0.6523 0.2900 0.4510; neighbours 1 N at 1.17 Å, 1 Ni at 1.86 Å
N ×4 at 0.2545 0.6553 0.0762; neighbours 1 C at 1.17 Å, 3 K at 2.78–3.10 Å
N ×4 at 0.2567 0.3008 0.6809; neighbours 1 C at 1.17 Å, 3 K at 2.81–2.99 Å
Volume 208.7 Å³ per formula unit, formation energy -2.14 eV per formula unit

---

UP2O7
Space group Pca2_1 (No. 29), 40 atoms in the conventional cell
Cell: a = 8.641 Å, b = 8.717 Å, c = 8.732 Å
U ×4 at 0.9900 0.7390 0.9951; neighbours 6 O at 2.23–2.25 Å
P ×4 at 0.8922 0.3396 0.0938; neighbours 4 O at 1.51–1.58 Å
P ×4 at 0.9088 0.8620 0.3963; neighbours 4 O at 1.51–1.59 Å
O ×4 at 0.9467 0.2021 0.9881; neighbours 2 P at 1.58 Å
O ×4 at 0.9365 0.8234 0.2300; neighbours 1 P at 1.51 Å, 1 U at 2.23 Å
O ×4 at 0.9655 0.3184 0.2493; neighbours 1 P at 1.51 Å, 1 U at 2.24 Å
O ×4 at 0.9411 0.4885 0.0197; neighbours 1 P at 1.51 Å, 1 U at 2.24 Å
O ×4 at 0.9137 0.0328 0.4254; neighbours 1 P at 1.51 Å, 1 U at 2.24 Å
O ×4 at 0.7370 0.7877 0.9560; neighbours 1 P at 1.51 Å, 1 U at 2.25 Å
O ×4 at 0.7816 0.3220 0.5978; neighbours 1 P at 1.51 Å, 1 U at 2.23 Å
Volume 164.4 Å³ per formula unit, formation energy -29.07 eV per formula unit

---

Pr12Si5Se28
Space group P1 (No. 1), 45 atoms in the conventional cell
Cell: a = 10.495 Å, b = 11.925 Å, c = 12.060 Å, α = 119.58 °, β = 115.79 °, γ = 90.00 °
Pr ×1 at 0.7765 0.6938 0.6513; neighbours 8 Se at 2.88–3.59 Å
Pr ×1 at 0.7649 0.2034 0.6330; neighbours 8 Se at 2.95–3.14 Å
Pr ×1 at 0.8735 0.5062 0.2389; neighbours 8 Se at 2.95–3.11 Å
Pr ×1 at 0.8732 0.9800 0.2204; neighbours 8 Se at 2.88–3.53 Å
Pr ×1 at 0.3640 0.4514 0.1327; neighbours 8 Se at 2.92–3.16 Å
Pr ×1 at 0.3489 0.9308 0.1225; neighbours 8 Se at 2.88–3.56 Å
Pr ×1 at 0.2290 0.3031 0.3674; neighbours 8 Se at 2.95–3.28 Å
Pr ×1 at 0.2253 0.8089 0.3464; neighbours 8 Se at 2.87–3.26 Å
Pr ×1 at 0.1235 0.5205 0.7762; neighbours 8 Se at 2.88–3.23 Å
Pr ×1 at 0.1360 0.0074 0.7712; neighbours 8 Se at 2.96–3.26 Å
Pr ×1 at 0.6554 0.5723 0.8781; neighbours 8 Se at 2.89–3.22 Å
Pr ×1 at 0.6335 0.0532 0.8641; neighbours 8 Se at 2.96–3.28 Å
Si ×1 at 0.6676 0.2501 0.3279; neighbours 4 Se at 2.23–2.28 Å
Si ×1 at 0.6647 0.7550 0.3368; neighbours 4 Se at 2.23–2.29 Å
Si ×1 at 0.3333 0.6652 0.6649; neighbours 4 Se at 2.24–2.28 Å
Si ×1 at 0.3338 0.1694 0.6693; neighbours 4 Se at 2.23–2.28 Å
Si ×1 at 0.9985 0.2655 0.0002; neighbours 6 Se at 2.48–2.56 Å
Se ×1 at 0.6676 0.4398 0.3330; neighbours 1 Si at 2.23 Å, 3 Pr at 3.10–3.15 Å
Se ×1 at 0.6656 0.9394 0.3320; neighbours 1 Si at 2.23 Å, 3 Pr at 3.10–3.16 Å
Se ×1 at 0.3396 0.3621 0.6812; neighbours 1 Si at 2.23 Å, 3 Pr at 3.12–3.19 Å
Se ×1 at 0.3272 0.8468 0.6530; neighbours 1 Si at 2.24 Å, 3 Pr at 3.09–3.15 Å
Se ×1 at 0.5816 0.0614 0.1007; neighbours 1 Si at 2.27 Å, 3 Pr at 3.07–3.15 Å
Se ×1 at 0.5877 0.5676 0.1075; neighbours 1 Si at 2.29 Å, 3 Pr at 2.93–3.17 Å
Se ×1 at 0.5128 0.2130 0.3998; neighbours 1 Si at 2.28 Å, 3 Pr at 2.96–3.09 Å
Se ×1 at 0.5258 0.7267 0.4280; neighbours 1 Si at 2.28 Å, 3 Pr at 3.03–3.18 Å
Se ×1 at 0.8979 0.2473 0.4689; neighbours 1 Si at 2.28 Å, 3 Pr at 3.02–3.23 Å
Se ×1 at 0.8911 0.7586 0.4905; neighbours 1 Si at 2.27 Å, 3 Pr at 2.97–3.06 Å
Se ×1 at 0.4167 0.7065 0.8931; neighbours 1 Si at 2.27 Å, 3 Pr at 3.00–3.12 Å
Se ×1 at 0.4184 0.2100 0.8986; neighbours 1 Si at 2.28 Å, 3 Pr at 2.97–3.16 Å
Se ×1 at 0.4766 0.5484 0.5803; neighbours 1 Si at 2.27 Å, 3 Pr at 2.95–3.14 Å
Se ×1 at 0.4806 0.0566 0.5863; neighbours 1 Si at 2.28 Å, 3 Pr at 3.02–3.14 Å
Se ×1 at 0.1037 0.5198 0.5200; neighbours 1 Si at 2.28 Å, 3 Pr at 3.00–3.11 Å
Se ×1 at 0.1057 0.0244 0.5248; neighbours 1 Si at 2.27 Å, 3 Pr at 2.96–3.16 Å
Se ×1 at 0.0830 0.3002 0.8469; neighbours 1 Si at 2.56 Å, 4 Pr at 2.95–3.26 Å
Se ×1 at 0.0925 0.8025 0.8343; neighbours 4 Pr at 2.88–3.13 Å
Se ×1 at 0.7650 0.3359 0.9186; neighbours 1 Si at 2.53 Å, 4 Pr at 2.96–3.28 Å
Se ×1 at 0.7417 0.8382 0.9057; neighbours 4 Pr at 2.88–3.11 Å
Se ×1 at 0.1654 0.0140 0.2572; neighbours 4 Pr at 2.90–3.09 Å
Se ×1 at 0.1532 0.4943 0.2369; neighbours 1 Si at 2.55 Å, 4 Pr at 2.92–3.28 Å
Se ×1 at 0.9105 0.7180 0.1703; neighbours 4 Pr at 2.87–3.09 Å
Se ×1 at 0.9127 0.2247 0.1444; neighbours 1 Si at 2.50 Å, 4 Pr at 2.96–3.53 Å
Se ×1 at 0.2612 0.6780 0.0923; neighbours 4 Pr at 2.87–3.09 Å
Se ×1 at 0.2276 0.1961 0.0867; neighbours 1 Si at 2.49 Å, 4 Pr at 2.96–3.56 Å
Se ×1 at 0.8567 0.0400 0.7717; neighbours 1 Si at 2.48 Å, 4 Pr at 2.96–3.59 Å
Se ×1 at 0.8303 0.4985 0.7361; neighbours 4 Pr at 2.89–3.06 Å
Volume 1136.7 Å³ per formula unit, formation energy -74.66 eV per formula unit

---

KMg6TiO8
Space group Pmm2 (No. 25), 16 atoms in the conventional cell
Cell: a = 4.293 Å, b = 8.638 Å, c = 4.499 Å
K ×1 at 0.0000 0.0000 0.4591; neighbours 6 O at 2.19–2.39 Å
Mg ×1 at 0.5000 0.5000 0.0063; neighbours 6 O at 2.15–2.26 Å
Mg ×1 at 0.0000 0.5000 0.4994; neighbours 6 O at 1.94–2.29 Å
Mg ×2 at 0.5000 0.2637 0.5009; neighbours 6 O at 2.04–2.33 Å
Mg ×2 at 0.0000 0.2557 0.9879; neighbours 6 O at 2.11–2.37 Å
Ti ×1 at 0.5000 0.0000 0.9570; neighbours 6 O at 1.80–2.70 Å
O ×2 at 0.5000 0.2466 0.0171; neighbours 1 Ti at 2.15 Å, 5 Mg at 2.15–2.33 Å
O ×2 at 0.0000 0.2755 0.5128; neighbours 5 Mg at 1.94–2.37 Å, 1 K at 2.39 Å
O ×1 at 0.5000 0.0000 0.5571; neighbours 2 Ti at 1.80–2.70 Å, 2 K at 2.19 Å, 2 Mg at 2.29 Å
O ×1 at 0.5000 0.5000 0.5083; neighbours 6 Mg at 2.04–2.26 Å
O ×1 at 0.0000 0.0000 0.9674; neighbours 2 Ti at 2.15 Å, 2 Mg at 2.21 Å, 2 K at 2.21–2.29 Å
O ×1 at 0.0000 0.5000 0.0083; neighbours 6 Mg at 2.11–2.29 Å
Volume 166.9 Å³ per formula unit, formation energy -43.28 eV per formula unit

---

LaGd3
Space group I4/mmm (No. 139), 8 atoms in the conventional cell
Cell: a = 5.116 Å, c = 10.189 Å
La ×2 at 0.0000 0.0000 0.0000; neighbours 12 Gd at 3.61 Å, 4 La at 5.12 Å
Gd ×4 at 0.0000 0.5000 0.2500; neighbours 8 Gd at 3.61 Å, 4 La at 3.61 Å
Gd ×2 at 0.0000 0.0000 0.5000; neighbours 8 Gd at 3.61 Å, 4 La at 3.62 Å
Volume 133.4 Å³ per formula unit, formation energy 0.16 eV per formula unit
Same arrangement of atoms: PrDy3, Tb3Ce

---

ZnZrS3O12
Space group R3c (No. 161), 102 atoms in the conventional cell
Cell: a = 8.718 Å, c = 22.255 Å
Zr ×6 at 0.3333 0.6667 0.3086; neighbours 6 O at 2.05–2.07 Å
Zn ×6 at 0.3333 0.6667 0.0207; neighbours 6 O at 2.05 Å
S ×18 at 0.2940 0.0101 0.2511; neighbours 4 O at 1.43–1.50 Å
O ×18 at 0.2102 0.0300 0.3039; neighbours 1 S at 1.44 Å, 1 Zn at 2.05 Å
O ×18 at 0.4657 0.3139 0.0303; neighbours 1 S at 1.49 Å, 1 Zr at 2.07 Å
O ×18 at 0.3568 0.4919 0.0760; neighbours 1 S at 1.43 Å, 1 Zn at 2.05 Å
O ×18 at 0.3054 0.8450 0.2565; neighbours 1 S at 1.50 Å, 1 Zr at 2.05 Å
Volume 244.1 Å³ per formula unit, formation energy -33.82 eV per formula unit
Same arrangement of atoms: TaGeP3O12, HfNbP3O12, SnTaP3O12, TiTaP3O12

---

KLaSe2O8
Space group P2_1/c (No. 14), 48 atoms in the conventional cell
Cell: a = 8.671 Å, b = 7.401 Å, c = 11.147 Å, β = 91.69 °
K ×4 at 0.4341 0.3562 0.1591; neighbours 10 O at 2.71–3.34 Å
La ×4 at 0.9410 0.1661 0.1523; neighbours 9 O at 2.49–2.74 Å
Se ×4 at 0.1961 0.1634 0.3923; neighbours 4 O at 1.60–1.66 Å
Se ×4 at 0.7127 0.3424 0.4099; neighbours 4 O at 1.60–1.67 Å
O ×4 at 0.8702 0.8292 0.4726; neighbours 1 Se at 1.63 Å, 1 La at 2.49 Å, 1 K at 2.99 Å
O ×4 at 0.8955 0.5006 0.1835; neighbours 1 Se at 1.66 Å, 2 La at 2.53–2.59 Å
O ×4 at 0.3804 0.1439 0.3962; neighbours 1 Se at 1.60 Å, 3 K at 2.75–3.12 Å
O ×4 at 0.6876 0.2526 0.0409; neighbours 1 Se at 1.64 Å, 1 La at 2.57 Å, 1 K at 2.71 Å
O ×4 at 0.8805 0.4442 0.4407; neighbours 1 Se at 1.67 Å, 2 La at 2.50–2.54 Å
O ×4 at 0.5847 0.4858 0.3652; neighbours 1 Se at 1.60 Å, 2 K at 2.76–2.78 Å
O ×4 at 0.8569 0.8389 0.1925; neighbours 1 Se at 1.66 Å, 2 La at 2.57–2.74 Å, 1 K at 3.06 Å
O ×4 at 0.7408 0.1857 0.3086; neighbours 1 Se at 1.64 Å, 1 La at 2.50 Å, 2 K at 2.90–3.34 Å
Volume 178.8 Å³ per formula unit, formation energy -22.09 eV per formula unit

---

CuScO2
Space group R-3m (No. 166), 12 atoms in the conventional cell
Cell: a = 3.211 Å, c = 17.066 Å
Sc ×3 at 0.6667 0.3333 0.8333; neighbours 6 O at 2.11 Å
Cu ×3 at 0.0000 0.0000 0.0000; neighbours 2 O at 1.83 Å
O ×6 at 0.0000 0.0000 0.8927; neighbours 1 Cu at 1.83 Å, 3 Sc at 2.11 Å
Volume 50.8 Å³ per formula unit, formation energy -10.91 eV per formula unit
Same arrangement of atoms: PbAuO2

Polymorphs of KNiN (±1.9 kJ/mol)

a) Cm, 46.3 Å³ per formula unit, energy above the lowest 65.5 kJ/mol; a = 5.628 Å, b = 3.232 Å, c = 5.435 Å, β = 110.6 °
   K (0.562, 0.000, 0.002): 4 N at 2.84–2.94 Å
   Ni (0.058, 0.000, 0.482): 3 N at 1.89 Å
   N (0.871, 0.500, 0.424): 3 Ni at 1.89 Å, 4 K at 2.84–2.94 Å
b) Pnma, 53.5 Å³ per formula unit, energy above the lowest 0.0 kJ/mol; a = 10.327 Å, b = 3.463 Å, c = 5.986 Å
   K (0.657, 0.250, 0.068): 4 N at 2.85–3.08 Å
   Ni (0.556, 0.250, 0.585): 3 N at 1.81–2.02 Å, 2 Ni at 2.32 Å
   N (0.927, 0.250, 0.169): 3 Ni at 1.81–2.02 Å, 4 K at 2.85–3.08 Å
c) Amm2, 58.7 Å³ per formula unit, energy above the lowest 75.9 kJ/mol; a = 4.036 Å, b = 3.095 Å, c = 9.401 Å
   K (0.000, 0.000, 0.948): 4 N at 3.00 Å
   Ni (0.500, 0.000, 0.697): 2 N at 1.72 Å
   N (0.500, 0.500, 0.778): 2 Ni at 1.72 Å, 4 K at 3.00 Å

Crystal structures (±0.04 eV per atom)

### KVUO6
Space group P2_1/c (No. 14), 36 atoms in the conventional cell
Cell: a = 6.804 Å, b = 8.063 Å, c = 11.422 Å, β = 92.18 °
K ×4 at 0.5196 0.1099 0.2448
U ×4 at 0.9946 0.8483 0.2560
V ×4 at 0.8121 0.5979 0.5025
O ×4 at 0.0712 0.8996 0.7173
O ×4 at 0.4103 0.9656 0.0233
O ×4 at 0.8005 0.7424 0.9083
O ×4 at 0.2556 0.3342 0.3389
O ×4 at 0.0693 0.5814 0.5796
O ×4 at 0.2440 0.6241 0.8220
Volume 156.5 Å³ per formula unit, formation energy -23.48 eV per formula unit

### K6V2U5O23
Space group P2_1/c (No. 14), 72 atoms in the conventional cell
Cell: a = 6.863 Å, b = 24.781 Å, c = 7.135 Å, β = 99.10 °
K ×4 at 0.9521 0.0384 0.2335
K ×4 at 0.8684 0.3868 0.2303
K ×4 at 0.2294 0.7054 0.2801
U ×4 at 0.3441 0.3583 0.9709
U ×4 at 0.4070 0.4182 0.4852
U ×2 at 0.5000 0.5000 0.0000
V ×4 at 0.7872 0.7966 0.0467
O ×4 at 0.2385 0.9783 0.4730
O ×4 at 0.3127 0.2656 0.9626
O ×4 at 0.6628 0.3924 0.5345
O ×4 at 0.1468 0.0591 0.9392
O ×4 at 0.4371 0.4292 0.1735
O ×4 at 0.9223 0.8716 0.5703
O ×4 at 0.4024 0.0676 0.2999
O ×4 at 0.2899 0.3383 0.2815
O ×4 at 0.6891 0.6635 0.3512
O ×4 at 0.9681 0.2921 0.4235
O ×4 at 0.3957 0.6607 0.0010
O ×2 at 0.5000 0.0000 0.0000
Volume 599.0 Å³ per formula unit, formation energy -106.45 eV per formula unit

### K2U2WO10
Space group P2_1/c (No. 14), 120 atoms in the conventional cell
Cell: a = 8.067 Å, b = 28.711 Å, c = 10.761 Å, β = 124.92 °
K ×4 at 0.0262 0.3979 0.0039
K ×4 at 0.0144 0.1226 0.1071
K ×4 at 0.0381 0.2514 0.4638
K ×4 at 0.0491 0.4838 0.3254
U ×4 at 0.5437 0.1679 0.7138
U ×4 at 0.4781 0.0989 0.0721
U ×4 at 0.4943 0.4328 0.9669
U ×4 at 0.5317 0.3139 0.8534
W ×4 at 0.3651 0.7104 0.4543
W ×4 at 0.4216 0.5327 0.6855
O ×4 at 0.2506 0.5872 0.3102
O ×4 at 0.1831 0.8353 0.1784
O ×4 at 0.5210 0.3193 0.6362
O ×4 at 0.5054 0.4118 0.1867
O ×4 at 0.5832 0.5265 0.3795
O ×4 at 0.2298 0.5645 0.9294
O ×4 at 0.4796 0.1095 0.2795
O ×4 at 0.1951 0.6781 0.0331
O ×4 at 0.2173 0.0657 0.3608
O ×4 at 0.8915 0.2907 0.6851
O ×4 at 0.4985 0.3566 0.0045
O ×4 at 0.3917 0.7341 0.6318
O ×4 at 0.5717 0.1523 0.9399
O ×4 at 0.5252 0.0060 0.6319
O ×4 at 0.5845 0.9449 0.1327
O ×4 at 0.2629 0.1987 0.2281
O ×4 at 0.7276 0.6762 0.8849
O ×4 at 0.8335 0.0465 0.9459
O ×4 at 0.5437 0.2321 0.5600
O ×4 at 0.2088 0.1092 0.9539
Volume 255.5 Å³ per formula unit, formation energy -43.13 eV per formula unit

### K3V5O14
Space group P3 (No. 143), 22 atoms in the conventional cell
Cell: a = 8.666 Å, c = 4.921 Å
K ×3 at 0.9416 0.6663 0.9920
V ×1 at 0.6667 0.3333 0.4573
V ×1 at 0.0000 0.0000 0.4707
V ×3 at 0.5649 0.6689 0.4744
O ×1 at 0.6667 0.3333 0.7892
O ×1 at 0.0000 0.0000 0.8023
O ×3 at 0.5795 0.6653 0.7992
O ×3 at 0.1703 0.6768 0.4024
O ×3 at 0.8025 0.8214 0.3522
O ×3 at 0.5148 0.1220 0.3378
Volume 320.1 Å³ per formula unit, formation energy -53.18 eV per formula unit

### KV12O30
Space group P1 (No. 1), 86 atoms in the conventional cell
Cell: a = 10.379 Å, b = 10.386 Å, c = 14.420 Å, α = 89.27 °, β = 89.22 °, γ = 60.31 °
K: neighbours 8 to 11 O at 2.93–3.54 Å
V: neighbours 4 to 5 O at 1.57–2.09 Å
O: neighbours 1 to 3 V at 1.57–2.09 Å, 0 to 1 K at 2.93–3.54 Å
Volume 675.1 Å³ per formula unit, formation energy -96.62 eV per formula unit

### KVO3
Space group Pm (No. 6), 5 atoms in the conventional cell
Cell: a = 4.549 Å, b = 3.303 Å, c = 4.590 Å, β = 90.92 °
K ×1 at 0.5339 0.5000 0.4627
V ×1 at 0.0685 0.0000 0.9313
O ×1 at 0.0191 0.0000 0.5744
O ×1 at 0.9497 0.5000 0.0531
O ×1 at 0.4289 0.0000 0.9783
Volume 69.0 Å³ per formula unit, formation energy -12.03 eV per formula unit

### K3VO4
Space group I-42m (No. 121), 16 atoms in the conventional cell
Cell: a = 5.583 Å, c = 10.206 Å
K ×2 at 0.0000 0.0000 0.5000
K ×4 at 0.0000 0.5000 0.7500
V ×2 at 0.0000 0.0000 0.0000
O ×8 at 0.3203 0.3203 0.5956
Volume 159.1 Å³ per formula unit, formation energy -17.99 eV per formula unit
Same arrangement of atoms: K3VSe4

### K2V8O21
Space group C2 (No. 5), 62 atoms in the conventional cell
Cell: a = 14.827 Å, b = 3.605 Å, c = 14.707 Å, β = 91.22 °
K ×4 at 0.9761 0.4997 0.1860
V ×4 at 0.8128 0.4826 0.4309
V ×4 at 0.9093 0.9941 0.5770
V ×4 at 0.6685 0.4959 0.0207
V ×4 at 0.8082 0.0561 0.7706
O ×4 at 0.7144 0.4862 0.3583
O ×4 at 0.7078 0.9963 0.0265
O ×4 at 0.6161 0.9856 0.4479
O ×4 at 0.5430 0.4967 0.3231
O ×4 at 0.6127 0.4954 0.1231
O ×4 at 0.7098 0.0472 0.8131
O ×4 at 0.6631 0.0080 0.2392
O ×4 at 0.5920 0.4968 0.9419
O ×4 at 0.8065 0.9844 0.4678
O ×4 at 0.6088 0.9847 0.6411
O ×2 at 0.5000 0.4814 0.5000
Volume 393.0 Å³ per formula unit, formation energy -74.06 eV per formula unit